# Polymorphs of Tb2Se3 (computed, ±0.8 kcal/mol)

a) I-42d, 119.9 Å³ per formula unit, relative energy 3.0 kcal/mol; a = 8.612 Å, c = 25.874 Å
   Tb (0.259, 0.133, 0.539): 8 Se at 2.84–3.21 Å
   Tb (0.500, 0.000, 0.084): 8 Se at 2.86–3.08 Å
   Tb (0.881, 0.250, 0.125): 8 Se at 2.87–3.16 Å
   Se (0.182, 0.071, 0.105): 5 Tb at 2.84–3.10 Å
   Se (0.568, 0.323, 0.066): 6 Tb at 2.87–3.21 Å
   Se (0.677, 0.579, 0.267): 5 Tb at 2.85–3.08 Å
b) Pnma, 120.8 Å³ per formula unit, relative energy 0.0 kcal/mol; a = 11.081 Å, b = 4.011 Å, c = 10.867 Å
   Tb (0.487, 0.250, 0.687): 7 Se at 2.87–2.93 Å
   Tb (0.806, 0.250, 0.497): 8 Se at 2.94–3.43 Å
   Se (0.726, 0.250, 0.802): 5 Tb at 2.89–3.43 Å
   Se (0.545, 0.250, 0.125): 5 Tb at 2.88–2.97 Å
   Se (0.881, 0.250, 0.055): 5 Tb at 2.87–2.95 Å